## Crystal structures (computed, machine-learned potential, ±0.7 kcal/mol per atom)

MgCuPbFeAs2O10
Space group P1 (No. 1), 16 atoms in the conventional cell
Cell: a = 5.545 Å, b = 5.917 Å, c = 7.355 Å, α = 105.46 °, β = 96.79 °, γ = 112.76 °
Mg ×1; neighbours 5 O at 1.93–2.07 Å
Fe ×1; neighbours 6 O at 1.90–2.09 Å
Cu ×1; neighbours 4 O at 1.80–1.88 Å
As ×1; neighbours 4 O at 1.65–1.72 Å
As ×1; neighbours 4 O at 1.66–1.72 Å
Pb ×1; neighbours 6 O at 2.32–3.01 Å
O ×1; neighbours 1 Cu at 1.82 Å, 1 Fe at 1.90 Å, 1 Mg at 1.93 Å
O ×1; neighbours 1 Cu at 1.80 Å, 1 Fe at 1.91 Å, 1 Mg at 2.06 Å
O ×1; neighbours 1 As at 1.68 Å, 1 Fe at 2.09 Å, 1 Pb at 2.69 Å
O ×1; neighbours 1 As at 1.68 Å, 1 Fe at 2.06 Å, 1 Pb at 2.86 Å
O ×1; neighbours 1 As at 1.68 Å, 1 Mg at 2.04 Å, 1 Fe at 2.07 Å, 1 Pb at 3.01 Å
O ×1; neighbours 1 As at 1.69 Å, 1 Fe at 2.02 Å, 1 Pb at 2.36 Å
O ×1; neighbours 1 As at 1.72 Å, 1 Cu at 1.86 Å, 1 Mg at 2.07 Å
O ×1; neighbours 1 As at 1.72 Å, 1 Cu at 1.88 Å, 1 Pb at 2.37 Å
O ×1; neighbours 1 As at 1.65 Å, 1 Mg at 2.04 Å
O ×1; neighbours 1 As at 1.66 Å, 1 Pb at 2.32 Å
Volume 207.7 Å³ per formula unit, formation energy -569 kcal/mol

---

Al38O21
Space group P1 (No. 1), 59 atoms in the conventional cell
Cell: a = 5.551 Å, b = 5.582 Å, c = 48.278 Å, α = 90.53 °, β = 90.55 °, γ = 119.36 °
Al ×1; neighbours 9 Al at 2.77–2.88 Å
Al ×1; neighbours 9 Al at 2.78–2.88 Å
Al ×1; neighbours 9 Al at 2.78–2.88 Å
Al ×1; neighbours 12 Al at 2.77–2.88 Å
Al ×1; neighbours 12 Al at 2.77–2.88 Å
Al ×1; neighbours 12 Al at 2.77–2.88 Å
Al ×1; neighbours 12 Al at 2.77–2.88 Å
Al ×1; neighbours 12 Al at 2.77–2.89 Å
Al ×1; neighbours 12 Al at 2.78–2.88 Å
Al ×1; neighbours 12 Al at 2.77–2.88 Å
Al ×1; neighbours 12 Al at 2.78–2.89 Å
Al ×1; neighbours 12 Al at 2.77–2.89 Å
Al ×1; neighbours 12 Al at 2.77–2.87 Å
Al ×1; neighbours 12 Al at 2.77–2.89 Å
Al ×1; neighbours 12 Al at 2.77–2.87 Å
Al ×1; neighbours 11 Al at 2.76–2.86 Å
Al ×1; neighbours 10 Al at 2.75–2.85 Å
Al ×1; neighbours 11 Al at 2.75–2.87 Å
Al ×1; neighbours 10 Al at 2.76–2.86 Å
Al ×1; neighbours 5 Al at 2.76–2.79 Å
Al ×1; neighbours 5 Al at 2.76–2.79 Å
Al ×1; neighbours 1 O at 2.00 Å
Al ×1; neighbours 1 O at 1.85 Å
Al ×1; neighbours 4 O at 1.86–1.92 Å
Al ×1; neighbours 5 O at 1.83–1.96 Å
Al ×1; neighbours 4 O at 1.72–1.78 Å
Al ×1; neighbours 4 O at 1.73–1.78 Å
Al ×1; neighbours 5 O at 1.79–1.90 Å
Al ×1; neighbours 4 O at 1.73–1.84 Å
Al ×1; neighbours 4 O at 1.77–1.84 Å
Al ×1; neighbours 5 O at 1.82–1.94 Å
Al ×1; neighbours 5 O at 1.80–1.93 Å
Al ×1; neighbours 5 O at 1.78–1.93 Å
Al ×1; neighbours 4 O at 1.69–1.80 Å
Al ×1; neighbours 5 O at 1.77–2.16 Å
Al ×1; neighbours 4 O at 1.71–1.83 Å
Al ×1; neighbours 4 O at 1.70–1.89 Å
Al ×1; neighbours 9 Al at 2.77–2.88 Å
O ×1; neighbours 4 Al at 1.78–2.00 Å
O ×1; neighbours 3 Al at 1.83–1.88 Å
O ×1; neighbours 3 Al at 1.72–1.86 Å
O ×1; neighbours 3 Al at 1.73–1.88 Å
O ×1; neighbours 3 Al at 1.74–1.87 Å
O ×1; neighbours 3 Al at 1.74–1.90 Å
O ×1; neighbours 3 Al at 1.73–1.79 Å
O ×1; neighbours 3 Al at 1.78–1.88 Å
O ×1; neighbours 3 Al at 1.79–1.88 Å
O ×1; neighbours 3 Al at 1.84–1.94 Å
O ×1; neighbours 3 Al at 1.77–1.87 Å
O ×1; neighbours 3 Al at 1.75–1.86 Å
O ×1; neighbours 3 Al at 1.82–1.89 Å
O ×1; neighbours 3 Al at 1.69–1.88 Å
O ×1; neighbours 3 Al at 1.80–1.93 Å
O ×1; neighbours 3 Al at 1.77 Å
O ×1; neighbours 4 Al at 1.80–2.16 Å
O ×1; neighbours 3 Al at 1.81 Å
O ×1; neighbours 3 Al at 1.79–1.88 Å
O ×1; neighbours 3 Al at 1.79–1.93 Å
O ×1; neighbours 2 Al at 1.70 Å
Volume 1303.6 Å³ per formula unit, formation energy -2507 kcal/mol